## AXIn, space group P-62m: distance from A to its nearest neighbours in Å (computed)

| A \ X | Ir | Pt | Au |
| --- | --- | --- | --- |
| La |  | 3.09 | 3.16 |
| Gd | 3.00 | 3.01 | 3.06 |
| Dy | 2.98 |  | 3.04 |
| Ho | 2.97 | 2.98 |  |